Crystal structures (computed, ±3 kJ/mol per atom)

CsY2CuTe4
Space group C2/m (No. 12), 96 atoms in the conventional cell
Cell: a = 37.259 Å, b = 4.296 Å, c = 20.828 Å, β = 107.71 °
Cs ×4 at 0.2379 0.0000 0.6130; neighbours 8 Te at 3.74–4.32 Å, 4 Cs at 4.30–5.49 Å, 2 Cu at 4.70 Å, 4 Y at 4.96–5.30 Å
Cs ×4 at 0.1111 0.0000 0.9514; neighbours 8 Te at 3.67–4.03 Å, 3 Cs at 4.30–4.59 Å, 5 Y at 4.55–5.32 Å
Cs ×4 at 0.0176 0.0000 0.7481; neighbours 9 Te at 3.96–4.09 Å, 3 Cs at 4.30–4.59 Å, 2 Cu at 4.42 Å, 3 Y at 5.01–5.41 Å
Y ×2 at 0.0000 0.0000 0.5000; neighbours 6 Te at 3.01 Å, 6 Y at 4.25–4.30 Å, 2 Cs at 5.01 Å
Y ×2 at 0.5000 0.5000 0.0000; neighbours 6 Te at 3.07–3.12 Å, 4 Cu at 3.58 Å, 2 Y at 4.30 Å, 2 Cs at 4.55 Å
Y ×4 at 0.3688 0.0000 0.8067; neighbours 3 Cu at 3.00–3.42 Å, 6 Te at 3.05–3.10 Å, 4 Y at 4.27–4.30 Å, 3 Cs at 5.30–5.32 Å
Y ×4 at 0.1221 0.0000 0.3648; neighbours 6 Te at 3.02–3.08 Å, 6 Y at 4.25–4.30 Å, 1 Cs at 5.02 Å
Y ×4 at 0.3981 0.0000 0.4738; neighbours 1 Cu at 3.00 Å, 6 Te at 3.02–3.10 Å, 6 Y at 4.25–4.30 Å, 2 Cs at 5.29 Å
Y ×4 at 0.1672 0.0000 0.7802; neighbours 6 Te at 2.99–3.10 Å, 2 Cu at 3.33 Å, 4 Y at 4.29 Å, 3 Cs at 4.65–5.41 Å
Y ×4 at 0.2409 0.0000 0.0839; neighbours 1 Cu at 2.89 Å, 6 Te at 2.99–3.16 Å, 6 Y at 4.29–4.33 Å, 1 Cs at 4.78 Å
Cu ×4 at 0.3894 0.0000 0.3257; neighbours 4 Te at 2.56–2.71 Å, 3 Y at 3.00–3.33 Å
Cu ×4 at 0.4531 0.0000 0.8624; neighbours 4 Te at 2.55–2.69 Å, 3 Y at 3.00–3.58 Å, 2 Cs at 4.42 Å
Cu ×4 at 0.2007 0.0000 0.1825; neighbours 4 Te at 2.55–2.71 Å, 3 Y at 2.89–3.42 Å, 2 Cs at 4.70 Å
Te ×4 at 0.1407 0.0000 0.6297; neighbours 2 Cu at 2.71 Å, 3 Y at 2.99–3.07 Å, 1 Cs at 3.74 Å
Te ×4 at 0.3857 0.0000 0.2011; neighbours 1 Cu at 2.56 Å, 2 Y at 3.02 Å, 4 Cs at 3.87–4.05 Å
Te ×4 at 0.4600 0.0000 0.4022; neighbours 1 Cu at 2.63 Å, 3 Y at 3.02–3.10 Å, 2 Cs at 4.09 Å
Te ×4 at 0.0807 0.0000 0.1035; neighbours 2 Cu at 2.69 Å, 3 Y at 3.08–3.12 Å, 1 Cs at 3.67 Å
Te ×4 at 0.4757 0.0000 0.0835; neighbours 1 Cu at 2.55 Å, 2 Y at 3.07 Å, 4 Cs at 3.77–4.06 Å
Te ×4 at 0.4251 0.0000 0.7270; neighbours 1 Cu at 2.69 Å, 3 Y at 3.05 Å, 2 Cs at 3.97 Å
Te ×4 at 0.3178 0.0000 0.9001; neighbours 2 Cu at 2.71 Å, 3 Y at 3.10–3.16 Å, 2 Cs at 4.03 Å
Te ×4 at 0.1784 0.0000 0.2866; neighbours 1 Cu at 2.55 Å, 3 Y at 3.02–3.07 Å, 2 Cs at 3.84 Å
Te ×4 at 0.2757 0.0000 0.2338; neighbours 1 Cu at 2.67 Å, 3 Y at 2.99–3.10 Å, 2 Cs at 4.00 Å
Te ×4 at 0.0601 0.0000 0.4304; neighbours 4 Y at 3.01 Å, 1 Cs at 3.96 Å
Te ×4 at 0.3337 0.0000 0.5370; neighbours 3 Y at 3.07 Å, 3 Cs at 4.05–4.32 Å
Te ×4 at 0.2059 0.0000 0.9329; neighbours 4 Y at 3.01–3.07 Å, 1 Cs at 3.67 Å
Volume 264.7 Å³ per formula unit, formation energy -1089 kJ/mol

CsDyN4O15
Space group P2_1/c (No. 14), 84 atoms in the conventional cell
Cell: a = 10.111 Å, b = 11.298 Å, c = 11.772 Å, β = 113.10 °
Cs ×4 at 0.7402 0.6185 0.0385; neighbours 13 O at 3.06–3.77 Å
Dy ×4 at 0.3362 0.5655 0.5593; neighbours 10 O at 2.37–2.60 Å
N ×4 at 0.3672 0.0156 0.7761; neighbours 3 O at 1.20–1.29 Å
N ×4 at 0.6229 0.2821 0.0402; neighbours 3 O at 1.22–1.28 Å
N ×4 at 0.8643 0.2836 0.4013; neighbours 3 O at 1.21–1.27 Å
N ×4 at 0.2842 0.3550 0.6694; neighbours 3 O at 1.21–1.28 Å
O ×4 at 0.4106 0.0007 0.8935; neighbours 1 N at 1.29 Å, 2 Dy at 2.47–2.51 Å
O ×4 at 0.5363 0.5509 0.7588; neighbours 1 N at 1.26 Å, 1 Dy at 2.43 Å, 1 Cs at 3.22 Å
O ×4 at 0.2449 0.9975 0.7062; neighbours 1 N at 1.20 Å, 1 Cs at 3.25 Å
O ×4 at 0.5218 0.2306 0.9518; neighbours 1 N at 1.28 Å, 1 Dy at 2.39 Å, 1 Cs at 3.19 Å
O ×4 at 0.2610 0.7249 0.4114; neighbours 1 N at 1.26 Å, 1 Dy at 2.41 Å
O ×4 at 0.6073 0.3809 0.0739; neighbours 1 N at 1.22 Å, 2 Cs at 3.10–3.23 Å
O ×4 at 0.2713 0.7262 0.6567; neighbours 1 N at 1.27 Å, 1 Dy at 2.37 Å
O ×4 at 0.0939 0.6276 0.5269; neighbours 1 N at 1.27 Å, 1 Dy at 2.43 Å
O ×4 at 0.9482 0.2131 0.3891; neighbours 1 N at 1.21 Å, 1 Cs at 3.11 Å
O ×4 at 0.2511 0.4559 0.6969; neighbours 1 N at 1.27 Å, 1 Dy at 2.45 Å, 1 Cs at 3.19 Å
O ×4 at 0.2545 0.2638 0.7086; neighbours 1 N at 1.21 Å, 2 Cs at 3.24–3.36 Å
O ×4 at 0.3509 0.3550 0.5970; neighbours 1 N at 1.28 Å, 1 Dy at 2.41 Å, 1 Cs at 3.06 Å
O ×4 at 0.0371 0.4873 0.3079; neighbours 2 O at 1.25–1.28 Å, 1 Cs at 3.71 Å
O ×4 at 0.8548 0.9370 0.1091; neighbours 1 O at 1.28 Å, 1 Dy at 2.60 Å, 1 Cs at 3.77 Å
O ×4 at 0.0336 0.9242 0.2831; neighbours 1 O at 1.25 Å, 1 Cs at 3.27 Å
Volume 309.3 Å³ per formula unit, formation energy -1662 kJ/mol

Cs3DyO3
Space group C2/m (No. 12), 28 atoms in the conventional cell
Cell: a = 7.897 Å, b = 12.560 Å, c = 7.560 Å, β = 100.50 °
Cs ×4 at 0.8568 0.5000 0.1475; neighbours 5 O at 2.77–3.30 Å
Cs ×4 at 0.0000 0.7927 0.0000; neighbours 6 O at 2.88–3.74 Å
Cs ×4 at 0.0000 0.7357 0.5000; neighbours 6 O at 3.05–3.63 Å
Dy ×4 at 0.6737 0.5000 0.6533; neighbours 4 O at 2.11–2.20 Å
O ×4 at 0.6046 0.5000 0.3585; neighbours 2 Dy at 2.18 Å, 5 Cs at 2.77–3.74 Å
O ×8 at 0.8011 0.6374 0.7695; neighbours 1 Dy at 2.11 Å, 6 Cs at 2.88–3.31 Å
Volume 184.3 Å³ per formula unit, formation energy -1466 kJ/mol

Cs3DyO3
Space group P2_1/c (No. 14), 28 atoms in the conventional cell
Cell: a = 7.733 Å, b = 14.818 Å, c = 7.379 Å, β = 116.03 °
Cs ×4 at 0.7327 0.0407 0.4919; neighbours 5 O at 2.89–3.64 Å
Cs ×4 at 0.5380 0.3081 0.4014; neighbours 4 O at 2.89–3.26 Å
Cs ×4 at 0.9280 0.7971 0.6510; neighbours 6 O at 2.86–3.76 Å
Dy ×4 at 0.8308 0.5597 0.5157; neighbours 4 O at 2.10–2.22 Å
O ×4 at 0.8874 0.4159 0.4790; neighbours 2 Dy at 2.19–2.22 Å, 4 Cs at 2.97–3.76 Å
O ×4 at 0.3794 0.1323 0.2261; neighbours 1 Dy at 2.11 Å, 6 Cs at 2.91–3.68 Å
O ×4 at 0.1689 0.3974 0.2125; neighbours 1 Dy at 2.10 Å, 5 Cs at 2.86–3.25 Å
Volume 189.9 Å³ per formula unit, formation energy -1462 kJ/mol

Crystal structures (±0.7 kcal/mol per atom)

### CsDySiS4
Space group P2_12_12_1 (No. 19), 28 atoms in the conventional cell
Cell: a = 6.330 Å, b = 6.642 Å, c = 17.457 Å
Cs ×4 at 0.9875 0.4904 0.9689; neighbours 10 S at 3.40–4.51 Å
Dy ×4 at 0.7899 0.4809 0.2275; neighbours 7 S at 2.76–2.94 Å
Si ×4 at 0.2890 0.5196 0.1670; neighbours 4 S at 2.09–2.13 Å
S ×4 at 0.5525 0.5151 0.0945; neighbours 1 Si at 2.09 Å, 1 Dy at 2.78 Å, 4 Cs at 3.49–4.20 Å
S ×4 at 0.1086 0.4254 0.7805; neighbours 1 Si at 2.12 Å, 2 Dy at 2.76–2.94 Å, 1 Cs at 3.40 Å
S ×4 at 0.0664 0.7521 0.1461; neighbours 1 Si at 2.12 Å, 2 Dy at 2.83–2.89 Å, 3 Cs at 3.58–4.51 Å
S ×4 at 0.1034 0.2544 0.1553; neighbours 1 Si at 2.13 Å, 2 Dy at 2.79–2.82 Å, 2 Cs at 3.64–3.69 Å
Volume 183.5 Å³ per formula unit, formation energy -275 kcal/mol

---

### CsZnDySe3
Space group Cmcm (No. 63), 24 atoms in the conventional cell
Cell: a = 4.140 Å, b = 15.687 Å, c = 10.887 Å
Cs ×4 at 0.5000 0.2417 0.7500; neighbours 8 Se at 3.59–3.86 Å
Dy ×4 at 0.0000 0.0000 0.0000; neighbours 6 Se at 2.86 Å
Zn ×4 at 0.0000 0.4601 0.7500; neighbours 4 Se at 2.43–2.55 Å
Se ×8 at 0.0000 0.3810 0.9423; neighbours 1 Zn at 2.43 Å, 2 Dy at 2.86 Å, 3 Cs at 3.67–3.86 Å
Se ×4 at 0.0000 0.0551 0.7500; neighbours 2 Zn at 2.55 Å, 2 Dy at 2.86 Å, 2 Cs at 3.59 Å
Volume 176.8 Å³ per formula unit, formation energy -233 kcal/mol

---

### Cs2NaErF6
Space group Fm-3m (No. 225), 40 atoms in the conventional cell
Cell: a = 8.964 Å
Cs ×8 at 0.2500 0.7500 0.7500; neighbours 12 F at 3.17 Å
Na ×4 at 0.0000 0.5000 0.0000; neighbours 6 F at 2.32 Å
Er ×4 at 0.0000 0.5000 0.5000; neighbours 6 F at 2.16 Å
F ×24 at 0.0000 0.5000 0.7408; neighbours 1 Er at 2.16 Å, 1 Na at 2.32 Å, 4 Cs at 3.17 Å
Volume 180.1 Å³ per formula unit, formation energy -831 kcal/mol
Same arrangement of atoms: Cs2TlAlI6, Cs2CuInCl6, RbK2AsBr6, Cs2RbSbI6

---

### Cs3Er2I9
Space group P6_3/mmc (No. 194), 28 atoms in the conventional cell
Cell: a = 8.276 Å, c = 20.959 Å
Cs ×4 at 0.6667 0.3333 0.9301; neighbours 12 I at 4.05–4.48 Å
Cs ×2 at 0.0000 0.0000 0.7500; neighbours 12 I at 4.14–4.19 Å
Er ×4 at 0.3333 0.6667 0.8455; neighbours 6 I at 2.88–3.10 Å
I ×12 at 0.6771 0.8385 0.9168; neighbours 1 Er at 2.88 Å, 4 Cs at 4.05–4.19 Å
I ×6 at 0.0038 0.5019 0.7500; neighbours 2 Er at 3.10 Å, 4 Cs at 4.14–4.48 Å
Volume 621.6 Å³ per formula unit, formation energy -559 kcal/mol
Same arrangement of atoms: Cs3Tm2I9, Cs3Cr2I9, Cs3V2Cl9, Cs3Fe2Cl9

---

### CsErMo2O8
Space group P-3m1 (No. 164), 12 atoms in the conventional cell
Cell: a = 5.960 Å, c = 8.045 Å
Cs ×1 at 0.0000 0.0000 0.0000; neighbours 12 O at 3.19–3.46 Å
Er ×1 at 0.0000 0.0000 0.5000; neighbours 6 O at 2.22 Å
Mo ×2 at 0.3333 0.6667 0.2603; neighbours 4 O at 1.72–1.78 Å
O ×6 at 0.1700 0.8300 0.3306; neighbours 1 Mo at 1.78 Å, 1 Er at 2.22 Å, 1 Cs at 3.19 Å
O ×2 at 0.3333 0.6667 0.0465; neighbours 1 Mo at 1.72 Å, 3 Cs at 3.46 Å
Volume 247.5 Å³ per formula unit, formation energy -704 kcal/mol
Same arrangement of atoms: CsScW2O8, CsLuMo2O8, RbTmW2O8, RbYbW2O8

---

### Cs3ErO3
Space group P2_1/c (No. 14), 28 atoms in the conventional cell
Cell: a = 8.055 Å, b = 7.482 Å, c = 12.089 Å, β = 94.68 °
Cs ×4 at 0.1477 0.6594 0.5755; neighbours 5 O at 2.87–4.01 Å
Cs ×4 at 0.5574 0.3782 0.6587; neighbours 7 O at 2.92–3.89 Å
Cs ×4 at 0.1184 0.1812 0.6894; neighbours 5 O at 2.82–3.43 Å
Er ×4 at 0.6559 0.9104 0.5705; neighbours 4 O at 2.08–2.18 Å
O ×4 at 0.7485 0.6510 0.5523; neighbours 1 Er at 2.10 Å, 6 Cs at 2.92–3.43 Å
O ×4 at 0.3900 0.9485 0.5863; neighbours 2 Er at 2.17 Å, 5 Cs at 2.91–3.89 Å
O ×4 at 0.7914 0.0497 0.6969; neighbours 1 Er at 2.08 Å, 6 Cs at 2.82–4.01 Å
Volume 181.5 Å³ per formula unit, formation energy -356 kcal/mol

---

### CsErO2
Space group P6_3/mmc (No. 194), 8 atoms in the conventional cell
Cell: a = 3.497 Å, c = 13.539 Å
Cs ×2 at 0.3333 0.6667 0.7500; neighbours 6 O at 3.04 Å
Er ×2 at 0.0000 0.0000 0.0000; neighbours 6 O at 2.30 Å
O ×4 at 0.3333 0.6667 0.4180; neighbours 3 Er at 2.30 Å, 3 Cs at 3.04 Å
Volume 71.7 Å³ per formula unit, formation energy -276 kcal/mol
Same arrangement of atoms: CsTmO2, CsGdO2, CsNdO2, CsDyO2

---

### Cs3ErO3
Space group C2/m (No. 12), 28 atoms in the conventional cell
Cell: a = 7.874 Å, b = 12.539 Å, c = 7.534 Å, β = 100.94 °
Cs ×4 at 0.5000 0.7076 0.0000; neighbours 6 O at 2.88–3.73 Å
Cs ×4 at 0.5000 0.7652 0.5000; neighbours 6 O at 3.06–3.63 Å
Cs ×4 at 0.3574 0.0000 0.1482; neighbours 5 O at 2.77–3.29 Å
Er ×4 at 0.1717 0.0000 0.6526; neighbours 4 O at 2.09–2.17 Å
O ×8 at 0.2987 0.8633 0.7689; neighbours 1 Er at 2.09 Å, 6 Cs at 2.88–3.30 Å
O ×4 at 0.1046 0.0000 0.3595; neighbours 2 Er at 2.16 Å, 5 Cs at 2.77–3.73 Å
Volume 182.6 Å³ per formula unit, formation energy -354 kcal/mol